## Relaxed crystal structures (computed, machine-learned potential, ±0.03 eV/atom)

Fe5O8F2
Space group P1 (No. 1), 30 atoms in the conventional cell
Cell: a = 4.590 Å, b = 7.408 Å, c = 9.616 Å, α = 68.71 °, β = 88.24 °, γ = 88.63 °
Fe ×1 at 0.4855 0.6982 0.8902
Fe ×1 at 0.5020 0.8980 0.3168
Fe ×1 at 0.5342 0.1042 0.7085
Fe ×1 at 0.4610 0.3091 0.0964
Fe ×1 at 0.4753 0.4886 0.4890
Fe ×1 at 0.0088 0.3962 0.8113
Fe ×1 at 0.9997 0.7925 0.5996
Fe ×1 at 0.9949 0.1964 0.3930
Fe ×1 at 0.0086 0.6208 0.2002
Fe ×1 at 0.0234 0.9972 0.9979
O ×1 at 0.2002 0.2259 0.9819
O ×1 at 0.1773 0.4456 0.3636
O ×1 at 0.1891 0.6359 0.7758
O ×1 at 0.1975 0.8516 0.1755
O ×1 at 0.3234 0.9378 0.8723
O ×1 at 0.3131 0.3319 0.6735
O ×1 at 0.2957 0.5580 0.0706
O ×1 at 0.3046 0.1409 0.2816
O ×1 at 0.2990 0.7181 0.4845
O ×1 at 0.6957 0.8615 0.7245
O ×1 at 0.6897 0.2594 0.5216
O ×1 at 0.6873 0.6496 0.3245
O ×1 at 0.6856 0.4735 0.9187
O ×1 at 0.8078 0.9568 0.4261
O ×1 at 0.8213 0.1536 0.8326
O ×1 at 0.8220 0.7755 0.0301
F ×1 at 0.2003 0.0375 0.5803
F ×1 at 0.7050 0.0680 0.1258
F ×1 at 0.7969 0.5495 0.6231
F ×1 at 0.7950 0.3682 0.2105
Volume 152.3 Å³ per formula unit, formation energy −1.566 eV/atom

FeOF
Space group Pm (No. 6), 36 atoms in the conventional cell
Cell: a = 9.252 Å, b = 3.029 Å, c = 13.831 Å, β = 90.24 °
Fe ×1 at 0.0057 0.0000 0.0052
Fe ×1 at 0.4937 0.0000 0.0103
Fe ×1 at 0.2455 0.5000 0.1559
Fe ×1 at 0.7571 0.5000 0.1899
Fe ×1 at 0.9930 0.0000 0.3441
Fe ×1 at 0.5140 0.0000 0.3334
Fe ×1 at 0.7459 0.5000 0.4867
Fe ×1 at 0.2236 0.5000 0.4984
Fe ×1 at 0.0073 0.0000 0.6701
Fe ×1 at 0.4985 0.0000 0.6761
Fe ×1 at 0.2495 0.5000 0.8139
Fe ×1 at 0.7516 0.5000 0.8139
O ×1 at 0.4062 0.5000 0.0690
O ×1 at 0.1481 0.0000 0.0979
O ×1 at 0.8584 0.0000 0.2316
O ×1 at 0.5902 0.5000 0.2653
O ×1 at 0.9011 0.5000 0.3999
O ×1 at 0.1545 0.0000 0.4299
O ×1 at 0.6460 0.0000 0.4359
O ×1 at 0.0986 0.5000 0.6025
O ×1 at 0.4036 0.5000 0.7286
O ×1 at 0.9046 0.5000 0.7320
O ×1 at 0.1507 0.0000 0.7742
O ×1 at 0.6496 0.0000 0.7694
F ×1 at 0.8972 0.5000 0.0624
F ×1 at 0.6625 0.0000 0.0989
F ×1 at 0.3409 0.0000 0.2340
F ×1 at 0.1039 0.5000 0.2645
F ×1 at 0.3977 0.5000 0.3971
F ×1 at 0.3572 0.0000 0.5611
F ×1 at 0.8408 0.0000 0.5662
F ×1 at 0.6016 0.5000 0.6005
F ×1 at 0.3512 0.0000 0.9020
F ×1 at 0.8516 0.0000 0.9052
F ×1 at 0.0973 0.5000 0.9358
F ×1 at 0.6014 0.5000 0.9385
Volume 32.3 Å³ per formula unit, formation energy −2.078 eV/atom

Fe10O11F9
Space group P1 (No. 1), 30 atoms in the conventional cell
Cell: a = 4.604 Å, b = 4.612 Å, c = 15.047 Å, α = 90.06 °, β = 90.04 °, γ = 90.86 °
Fe ×1 at 0.0325 0.0366 0.0004
Fe ×1 at 0.9685 0.9738 0.2000
Fe ×1 at 0.9903 0.0325 0.3994
Fe ×1 at 0.9592 0.9975 0.5994
Fe ×1 at 0.9520 0.9939 0.8003
Fe ×1 at 0.4608 0.5389 0.1017
Fe ×1 at 0.5305 0.4972 0.4944
Fe ×1 at 0.5364 0.4913 0.3046
Fe ×1 at 0.5387 0.4982 0.6984
Fe ×1 at 0.5278 0.4728 0.9006
O ×1 at 0.8121 0.1911 0.2979
O ×1 at 0.8103 0.1957 0.4997
O ×1 at 0.8004 0.1850 0.7001
O ×1 at 0.8123 0.1892 0.9021
O ×1 at 0.6802 0.6872 0.2004
O ×1 at 0.7146 0.7073 0.3993
O ×1 at 0.6917 0.6855 0.5977
O ×1 at 0.6892 0.6814 0.8017
O ×1 at 0.3142 0.3265 0.0005
O ×1 at 0.3096 0.3046 0.3993
O ×1 at 0.1804 0.8244 0.1000
F ×1 at 0.7894 0.2130 0.0997
F ×1 at 0.7059 0.7146 0.0008
F ×1 at 0.2875 0.2995 0.2004
F ×1 at 0.2997 0.2899 0.6010
F ×1 at 0.2988 0.2844 0.7994
F ×1 at 0.2032 0.8018 0.5016
F ×1 at 0.2025 0.7979 0.2991
F ×1 at 0.2068 0.8007 0.8994
F ×1 at 0.1944 0.7876 0.7007
Volume 319.5 Å³ per formula unit, formation energy −1.997 eV/atom

Fe2OF3
Space group P1 (No. 1), 30 atoms in the conventional cell
Cell: a = 4.649 Å, b = 5.599 Å, c = 13.261 Å, α = 79.11 °, β = 89.21 °, γ = 89.23 °
Fe ×1 at 0.5037 0.5066 0.9996
Fe ×1 at 0.4888 0.6964 0.4021
Fe ×1 at 0.4781 0.0923 0.2125
Fe ×1 at 0.5470 0.2857 0.5906
Fe ×1 at 0.5128 0.9098 0.7888
Fe ×1 at 0.0068 0.1956 0.4003
Fe ×1 at 0.0335 0.3979 0.8161
Fe ×1 at 0.9715 0.5972 0.1848
Fe ×1 at 0.9826 0.8019 0.6049
Fe ×1 at 0.9928 0.9967 0.0013
O ×1 at 0.8011 0.7079 0.0473
O ×1 at 0.7030 0.3892 0.4577
O ×1 at 0.6866 0.9889 0.6543
O ×1 at 0.2921 0.9953 0.3528
O ×1 at 0.1973 0.3124 0.9420
F ×1 at 0.8102 0.2649 0.2645
F ×1 at 0.8039 0.0949 0.8610
F ×1 at 0.7988 0.4683 0.6693
F ×1 at 0.7972 0.8835 0.4576
F ×1 at 0.7092 0.1826 0.0699
F ×1 at 0.6998 0.5783 0.8527
F ×1 at 0.6944 0.7600 0.2668
F ×1 at 0.2902 0.2404 0.7303
F ×1 at 0.3110 0.4222 0.1460
F ×1 at 0.2984 0.8372 0.9266
F ×1 at 0.3031 0.6176 0.5436
F ×1 at 0.2054 0.9261 0.1338
F ×1 at 0.1942 0.1368 0.5382
F ×1 at 0.1990 0.5071 0.3398
F ×1 at 0.1873 0.7065 0.7451
Volume 67.8 Å³ per formula unit, formation energy −2.225 eV/atom

Fe4O5F3
Space group P1 (No. 1), 24 atoms in the conventional cell
Cell: a = 4.614 Å, b = 5.911 Å, c = 9.709 Å, α = 107.69 °, β = 91.63 °, γ = 90.02 °
Fe ×1 at 0.4883 0.6281 0.7548
Fe ×1 at 0.4923 0.8677 0.2546
Fe ×1 at 0.5410 0.3681 0.2317
Fe ×1 at 0.5216 0.1187 0.7376
Fe ×1 at 0.9959 0.4982 0.9897
Fe ×1 at 0.9826 0.7550 0.5193
Fe ×1 at 0.0395 0.0026 0.0105
Fe ×1 at 0.9399 0.2554 0.5005
O ×1 at 0.7819 0.5506 0.6016
O ×1 at 0.7991 0.0508 0.5991
O ×1 at 0.8330 0.2955 0.0904
O ×1 at 0.6902 0.4218 0.8452
O ×1 at 0.6862 0.1575 0.3404
O ×1 at 0.6915 0.6841 0.3449
O ×1 at 0.3189 0.0664 0.1575
O ×1 at 0.3116 0.5889 0.1536
O ×1 at 0.3034 0.8306 0.6582
O ×1 at 0.1960 0.7019 0.9015
F ×1 at 0.8032 0.8004 0.0953
F ×1 at 0.7112 0.9313 0.8559
F ×1 at 0.2846 0.3209 0.6458
F ×1 at 0.1893 0.9574 0.4101
F ×1 at 0.2182 0.1973 0.8967
F ×1 at 0.1804 0.4508 0.4050
Volume 126.1 Å³ per formula unit, formation energy −1.850 eV/atom

FeOF
Space group Pm (No. 6), 54 atoms in the conventional cell
Cell: a = 13.824 Å, b = 3.033 Å, c = 13.884 Å, β = 90.07 °
Fe ×1 at 0.0119 0.5000 0.9968
Fe ×1 at 0.0116 0.5000 0.3287
Fe ×1 at 0.0069 0.5000 0.6700
Fe ×1 at 0.1527 0.0000 0.1640
Fe ×1 at 0.1471 0.0000 0.4997
Fe ×1 at 0.1535 0.0000 0.8305
Fe ×1 at 0.3474 0.5000 0.9969
Fe ×1 at 0.3418 0.5000 0.3350
Fe ×1 at 0.3441 0.5000 0.6613
Fe ×1 at 0.4875 0.0000 0.4973
Fe ×1 at 0.4810 0.0000 0.1694
Fe ×1 at 0.4840 0.0000 0.8267
Fe ×1 at 0.6693 0.5000 0.0018
Fe ×1 at 0.6799 0.5000 0.3286
Fe ×1 at 0.6811 0.5000 0.6654
Fe ×1 at 0.8432 0.0000 0.1863
Fe ×1 at 0.8203 0.0000 0.4965
Fe ×1 at 0.8368 0.0000 0.8145
O ×1 at 0.0689 0.0000 0.2689
O ×1 at 0.0641 0.0000 0.6027
O ×1 at 0.0633 0.0000 0.9341
O ×1 at 0.1006 0.5000 0.1004
O ×1 at 0.0997 0.5000 0.4344
O ×1 at 0.1063 0.5000 0.7683
O ×1 at 0.3946 0.0000 0.2709
O ×1 at 0.3994 0.0000 0.6011
O ×1 at 0.4026 0.0000 0.9353
O ×1 at 0.4366 0.5000 0.1012
O ×1 at 0.4343 0.5000 0.4351
O ×1 at 0.4337 0.5000 0.7668
O ×1 at 0.7287 0.0000 0.2617
O ×1 at 0.7325 0.0000 0.6025
O ×1 at 0.7659 0.5000 0.4329
O ×1 at 0.7632 0.5000 0.7742
O ×1 at 0.9023 0.5000 0.2366
O ×1 at 0.9365 0.0000 0.7305
F ×1 at 0.2338 0.5000 0.2318
F ×1 at 0.2330 0.5000 0.5668
F ×1 at 0.2350 0.5000 0.9022
F ×1 at 0.2690 0.0000 0.0665
F ×1 at 0.2694 0.0000 0.7339
F ×1 at 0.2651 0.0000 0.4016
F ×1 at 0.5640 0.5000 0.2327
F ×1 at 0.5672 0.5000 0.5662
F ×1 at 0.5717 0.5000 0.9009
F ×1 at 0.6040 0.0000 0.0683
F ×1 at 0.5991 0.0000 0.3974
F ×1 at 0.5987 0.0000 0.7340
F ×1 at 0.7340 0.0000 0.9390
F ×1 at 0.7691 0.5000 0.0984
F ×1 at 0.8973 0.5000 0.5618
F ×1 at 0.8940 0.5000 0.9045
F ×1 at 0.9290 0.0000 0.0653
F ×1 at 0.9335 0.0000 0.4017
Volume 32.3 Å³ per formula unit, formation energy −2.080 eV/atom

Fe3O5F
Space group P-1 (No. 2), 18 atoms in the conventional cell
Cell: a = 4.584 Å, b = 5.360 Å, c = 7.415 Å, α = 83.71 °, β = 87.60 °, γ = 87.89 °
Fe ×1 at 0.5000 0.5000 0.5000
Fe ×2 at 0.4909 0.1575 0.8307
Fe ×1 at 0.0000 0.0000 0.5000
Fe ×2 at 0.9818 0.3361 0.1521
O ×2 at 0.8140 0.0597 0.2623
O ×2 at 0.8109 0.3783 0.9329
O ×2 at 0.6901 0.8702 0.9361
O ×2 at 0.6859 0.1898 0.6059
O ×2 at 0.7012 0.5493 0.2644
F ×2 at 0.8084 0.6872 0.6056
Volume 90.4 Å³ per formula unit, formation energy −1.503 eV/atom

Fe6O7F5
Space group P1 (No. 1), 18 atoms in the conventional cell
Cell: a = 5.502 Å, b = 5.505 Å, c = 7.368 Å, α = 69.91 °, β = 70.00 °, γ = 70.33 °
Fe ×1 at 0.3224 0.3269 0.1502
Fe ×1 at 0.6566 0.6690 0.3445
Fe ×1 at 0.3720 0.3200 0.6846
Fe ×1 at 0.6407 0.6624 0.8289
Fe ×1 at 0.0018 0.0247 0.4933
Fe ×1 at 0.0004 0.0111 0.0023
O ×1 at 0.3661 0.9834 0.3235
O ×1 at 0.2224 0.2267 0.9612
O ×1 at 0.5726 0.5682 0.6274
O ×1 at 0.6553 0.0186 0.6667
O ×1 at 0.9763 0.3756 0.3210
O ×1 at 0.2870 0.6854 0.0091
O ×1 at 0.6791 0.2961 0.0083
F ×1 at 0.0429 0.6292 0.6626
F ×1 at 0.1082 0.1006 0.6988
F ×1 at 0.7650 0.7677 0.0369
F ×1 at 0.4313 0.4350 0.3786
F ×1 at 0.9000 0.8995 0.3020
Volume 190.8 Å³ per formula unit, formation energy −1.936 eV/atom